Crystal structure (calculated, machine-learned potential, ±3 kJ/mol per atom)

### N2Se2SCl
Space group Pbca (No. 61), 48 atoms in the conventional cell
Cell: a = 7.871 Å, b = 15.063 Å, c = 8.416 Å
Se ×8 at 0.8182 0.9207 0.9599; neighbours 1 N at 1.81 Å, 1 Se at 2.34 Å
Se ×8 at 0.0587 0.4515 0.2929; neighbours 1 N at 1.81 Å, 1 Se at 2.34 Å
S ×8 at 0.5221 0.7771 0.4143; neighbours 2 N at 1.55 Å
N ×8 at 0.5446 0.8447 0.2756; neighbours 1 S at 1.56 Å, 1 Se at 1.81 Å
N ×8 at 0.0959 0.1903 0.0505; neighbours 1 S at 1.55 Å, 1 Se at 1.81 Å
Cl ×8 at 0.2851 0.9100 0.9108
Volume 124.7 Å³ per formula unit, formation energy 229 kJ/mol